## Relaxed crystal structures (calculated, ±0.7 kcal/mol per atom)

Na15Zn7Ta5Si9S9O72
Space group P1 (No. 1), 117 atoms in the conventional cell
Cell: a = 8.782 Å, b = 8.783 Å, c = 22.207 Å, α = 90.29 °, β = 91.53 °, γ = 119.32 °
Na: neighbours 5 to 8 O at 2.18–3.04 Å
Ta: neighbours 6 O at 1.85–2.24 Å
Zn: neighbours 4 to 6 O at 1.87–2.33 Å
Si: neighbours 4 O at 1.55–1.73 Å
S: neighbours 4 O at 1.43–1.55 Å
O: neighbours 0 to 1 Si at 1.55–1.73 Å, 0 to 1 Zn at 1.87–2.33 Å, 0 to 3 Na at 2.18–3.04 Å, 0 to 1 S at 1.43–1.55 Å, 0 to 1 Ta at 1.85–2.24 Å
Volume 1492.7 Å³ per formula unit, formation energy -6189 kcal/mol

---

Na8Zn2Ta2Si5SO24
Space group P1 (No. 1), 126 atoms in the conventional cell
Cell: a = 8.987 Å, b = 9.022 Å, c = 21.907 Å, α = 89.90 °, β = 89.01 °, γ = 60.37 °
Na: neighbours 5 to 9 O at 2.20–3.04 Å
Ta: neighbours 6 O at 1.85–2.31 Å
Zn: neighbours 4 to 6 O at 1.91–2.30 Å
Si: neighbours 4 O at 1.57–1.73 Å
S: neighbours 4 O at 1.44–1.52 Å
O: neighbours 0 to 1 Si at 1.57–1.73 Å, 0 to 1 Zn at 1.91–2.30 Å, 0 to 4 Na at 2.20–3.04 Å, 0 to 1 Ta at 1.85–2.31 Å, 0 to 1 S at 1.44–1.52 Å
Volume 514.5 Å³ per formula unit, formation energy -2503 kcal/mol

---

Na4Zn2Ta2Si3S3O24
Space group P1 (No. 1), 114 atoms in the conventional cell
Cell: a = 8.749 Å, b = 8.761 Å, c = 22.041 Å, α = 90.32 °, β = 91.55 °, γ = 119.44 °
Na: neighbours 5 to 8 O at 2.16–3.04 Å
Ta: neighbours 6 O at 1.82–2.28 Å
Zn: neighbours 4 to 5 O at 1.86–2.31 Å
Si: neighbours 4 O at 1.56–1.70 Å
S: neighbours 4 O at 1.42–1.56 Å
O: neighbours 0 to 1 Si at 1.56–1.70 Å, 0 to 1 Zn at 1.86–2.31 Å, 0 to 3 Na at 2.16–3.04 Å, 0 to 1 S at 1.42–1.56 Å, 0 to 1 Ta at 1.82–2.28 Å
Volume 490.1 Å³ per formula unit, formation energy -2026 kcal/mol

* * *

## Relaxed crystal structure (±3 kJ/mol per atom)

Na30Zn8Ta16Si27S9O144
Space group P1 (No. 1), 234 atoms in the conventional cell
Cell: a = 8.877 Å, b = 15.390 Å, c = 21.963 Å, α = 89.49 °, β = 89.70 °, γ = 89.71 °
Na: neighbours 5 to 8 O at 2.18–3.04 Å
Ta: neighbours 6 O at 1.85–2.20 Å
Zn: neighbours 3 to 6 O at 1.86–2.21 Å
Si: neighbours 4 O at 1.55–1.72 Å
S: neighbours 4 O at 1.43–1.52 Å
O: neighbours 0 to 1 S at 1.43–1.52 Å, 0 to 1 Zn at 1.86–2.21 Å, 0 to 3 Na at 2.18–3.04 Å, 0 to 1 Si at 1.55–1.72 Å, 0 to 1 Ta at 1.85–2.20 Å
Volume 3000.4 Å³ per formula unit, formation energy -59035 kJ/mol